Crystal structures (calculated, ±0.7 kcal/mol per atom)

### SnO2
Space group P1 (No. 1), 102 atoms in the conventional cell
Cell: a = 10.732 Å, b = 10.866 Å, c = 11.524 Å, α = 90.87 °, β = 90.51 °, γ = 102.22 °
Sn: neighbours 4 to 7 O at 1.88–2.91 Å
O: neighbours 2 to 4 Sn at 1.88–2.91 Å, 0 to 1 O at 1.45–1.54 Å
Volume 38.6 Å³ per formula unit, formation energy -113 kcal/mol

### SnO2
Space group P1 (No. 1), 90 atoms in the conventional cell
Cell: a = 10.299 Å, b = 10.546 Å, c = 10.940 Å, α = 91.99 °, β = 91.18 °, γ = 100.74 °
Sn: neighbours 5 to 8 O at 1.88–2.93 Å
O: neighbours 2 to 4 Sn at 1.88–2.93 Å, 0 to 1 O at 1.46 Å
Volume 38.9 Å³ per formula unit, formation energy -115 kcal/mol

* * *

Bond lengths by coordination number

| bond | neighbours | average length, median (Å) | average length, middle 80% (Å) | crystals | example |
| --- | --- | --- | --- | --- | --- |
| Sn(IV)–O | 4 | 1.96 | 1.93–1.97 | 15 | Cs4SnO4 |
| Sn(IV)–O | 5 | 2.00 | 1.99–2.06 | 6 | K2SnO3 |
| Sn(IV)–O | 6 | 2.03 | 2.01–2.08 | 269 | Sr2SnO4 |